# Relaxed crystal structures (computed, from a machine-learned potential, ±1.2 kcal/mol per atom)

RuGa2
Space group Fd-3m (No. 227), 48 atoms in the conventional cell, origin choice 2
Cell: a = 9.165 Å
Ga ×32 at 0.9811 0.7689 0.4811; neighbours 3 Ru at 2.48 Å, 3 Ga at 2.75 Å
Ru ×16 at 0.0000 0.0000 0.0000; neighbours 6 Ga at 2.48 Å, 6 Ru at 3.24 Å
Volume 48.1 Å³ per formula unit, formation energy 0 kcal/mol
Same arrangement of atoms: NaIn2, UPb2

Sc2RuGa
Space group Fm-3m (No. 225), 16 atoms in the conventional cell
Cell: a = 6.516 Å
Sc ×8 at 0.7500 0.7500 0.7500; neighbours 4 Ga at 2.82 Å, 4 Ru at 2.82 Å, 6 Sc at 3.26 Å
Ga ×4 at 0.5000 0.5000 0.5000; neighbours 8 Sc at 2.82 Å, 6 Ru at 3.26 Å
Ru ×4 at 0.0000 0.0000 0.0000; neighbours 8 Sc at 2.82 Å, 6 Ga at 3.26 Å
Volume 69.2 Å³ per formula unit, formation energy -56 kcal/mol
Same arrangement of atoms: NbNi2Al, SmAg2Tl, Fe2CoGe, Hf2CoIr

ScRu2Ga
Space group Fm-3m (No. 225), 16 atoms in the conventional cell
Cell: a = 6.179 Å
Sc ×4 at 0.0000 0.5000 0.0000; neighbours 8 Ru at 2.68 Å, 6 Ga at 3.09 Å
Ga ×4 at 0.0000 0.5000 0.5000; neighbours 8 Ru at 2.68 Å, 6 Sc at 3.09 Å
Ru ×8 at 0.2500 0.2500 0.7500; neighbours 4 Ga at 2.68 Å, 4 Sc at 2.68 Å, 6 Ru at 3.09 Å
Volume 59.0 Å³ per formula unit, formation energy -42 kcal/mol
Same arrangement of atoms: TcCoAl2, V2CrTc, LiMg2Ir, MgTaRu2

Sm2Ru5Ga9
Space group I4/mmm (No. 139), 32 atoms in the conventional cell
Cell: a = 6.136 Å, c = 13.477 Å
Sm ×4 at 0.0000 0.5000 0.5000; neighbours 10 Ga at 2.98–3.07 Å, 8 Ru at 3.07–3.90 Å, 4 Sm at 4.34 Å
Ga ×16 at 0.2099 0.7901 0.6491; neighbours 5 Ru at 2.55–2.95 Å, 3 Ga at 2.58–2.81 Å, 2 Sm at 2.98 Å
Ga ×2 at 0.5000 0.5000 0.5000; neighbours 2 Ru at 2.41 Å, 4 Sm at 3.07 Å
Ru ×4 at 0.5000 0.5000 0.6789; neighbours 9 Ga at 2.41–2.95 Å, 4 Ru at 3.21 Å, 4 Sm at 3.90 Å
Ru ×4 at 0.0000 0.5000 0.7500; neighbours 8 Ga at 2.58 Å, 4 Ru at 3.21 Å, 2 Sm at 3.37 Å
Ru ×2 at 0.0000 0.0000 0.5000; neighbours 8 Ga at 2.71 Å, 4 Sm at 3.07 Å
Volume 253.7 Å³ per formula unit, formation energy -217 kcal/mol

TbRuGa3
Space group Pm-3m (No. 221), 15 atoms in the conventional cell
Cell: a = 6.364 Å
Tb ×3 at 0.0000 0.0000 0.5000; neighbours 10 Ga at 2.93–3.18 Å, 4 Ru at 3.18 Å, 8 Tb at 4.50 Å
Ga ×1 at 0.0000 0.0000 0.0000; neighbours 6 Tb at 3.18 Å
Ga ×8 at 0.7105 0.7105 0.2895; neighbours 3 Ru at 2.64 Å, 3 Ga at 2.68 Å, 3 Tb at 2.93 Å
Ru ×3 at 0.5000 0.5000 0.0000; neighbours 8 Ga at 2.64 Å, 4 Tb at 3.18 Å
Volume 85.9 Å³ per formula unit, formation energy -76 kcal/mol
Same arrangement of atoms: HoRuGa3, GdRuGa3, ErOsGa3, GdOsGa3

Ti6Ru7Ga16
Space group Fm-3m (No. 225), 116 atoms in the conventional cell
Cell: a = 12.105 Å
Ti ×24 at 0.5000 0.0000 0.2301; neighbours 8 Ga at 2.70–2.76 Å, 5 Ru at 3.04–3.27 Å, 4 Ti at 3.94 Å
Ga ×32 at 0.6246 0.6246 0.8754; neighbours 4 Ru at 2.61 Å, 3 Ti at 2.76 Å, 6 Ga at 2.80–3.02 Å
Ga ×32 at 0.8536 0.8536 0.6464; neighbours 3 Ru at 2.51 Å, 3 Ti at 2.70 Å, 3 Ga at 2.80 Å
Ru ×4 at 0.5000 0.0000 0.5000; neighbours 8 Ga at 2.61 Å, 6 Ti at 3.27 Å
Ru ×24 at 0.7500 0.2500 0.5000; neighbours 8 Ga at 2.51–2.62 Å, 4 Ti at 3.04 Å
Volume 443.4 Å³ per formula unit, formation energy -275 kcal/mol
Same arrangement of atoms: Ti6Os7Al16